## Crystal structures (calculated, ±0.05 eV/atom)

LiFeH8P3O13
Space group P-1 (No. 2), 52 atoms in the conventional cell
Cell: a = 7.006 Å, b = 8.860 Å, c = 10.056 Å, α = 92.17 °, β = 96.35 °, γ = 111.14 °
Li ×2 at 0.6251 0.3336 0.7924; neighbours 4 O at 1.93–2.28 Å
Fe ×1 at 0.0000 0.5000 0.0000; neighbours 6 O at 2.08–2.16 Å
Fe ×1 at 0.5000 0.0000 0.5000; neighbours 6 O at 2.05–2.29 Å
P ×2 at 0.7203 0.6967 0.8872; neighbours 4 O at 1.47–1.60 Å
P ×2 at 0.1955 0.2940 0.8200; neighbours 4 O at 1.48–1.61 Å
P ×2 at 0.0723 0.9426 0.7981; neighbours 4 O at 1.48–1.62 Å
H ×2 at 0.2687 0.8185 0.9682; neighbours 1 O at 0.98 Å
H ×2 at 0.3602 0.6953 0.9330; neighbours 1 O at 0.98 Å
H ×2 at 0.7352 0.0946 0.7523; neighbours 1 O at 0.97 Å
H ×2 at 0.3794 0.7412 0.6406; neighbours 1 O at 0.97 Å
H ×2 at 0.5016 0.0441 0.7720; neighbours 1 O at 0.99 Å
H ×2 at 0.8151 0.8788 0.5593; neighbours 1 O at 0.98 Å
H ×2 at 0.1873 0.7915 0.6044; neighbours 1 O at 0.98 Å
H ×2 at 0.6890 0.8053 0.4189; neighbours 1 O at 0.98 Å
O ×2 at 0.2732 0.7150 0.9959; neighbours 2 H at 0.98 Å, 1 Fe at 2.16 Å, 1 Li at 2.28 Å
O ×2 at 0.9222 0.8584 0.9045; neighbours 2 P at 1.60 Å
O ×2 at 0.7840 0.5550 0.8614; neighbours 1 P at 1.50 Å, 1 Li at 1.93 Å, 1 Fe at 2.14 Å
O ×2 at 0.5432 0.7128 0.8044; neighbours 1 P at 1.47 Å
O ×2 at 0.2875 0.9761 0.8597; neighbours 1 P at 1.48 Å
O ×2 at 0.3282 0.3021 0.9611; neighbours 2 P at 1.59 Å
O ×2 at 0.0687 0.3957 0.8320; neighbours 1 P at 1.49 Å, 1 Fe at 2.08 Å
O ×2 at 0.9931 0.8488 0.6660; neighbours 1 P at 1.48 Å
O ×2 at 0.0302 0.1104 0.7953; neighbours 2 P at 1.61 Å
O ×2 at 0.6077 0.1073 0.7179; neighbours 2 H at 0.97–0.99 Å, 1 Li at 2.07 Å, 1 Fe at 2.29 Å
O ×2 at 0.3460 0.3207 0.7228; neighbours 1 P at 1.48 Å, 1 Li at 1.96 Å
O ×2 at 0.3119 0.7868 0.5723; neighbours 2 H at 0.97 Å, 1 Fe at 2.09 Å
O ×2 at 0.7105 0.8891 0.4908; neighbours 2 H at 0.98 Å, 1 Fe at 2.05 Å
Volume 288.3 Å³ per formula unit, formation energy -1.785 eV/atom

---

Li3Fe2HP4O14
Space group P1 (No. 1), 24 atoms in the conventional cell
Cell: a = 4.867 Å, b = 4.919 Å, c = 12.616 Å, α = 86.34 °, β = 84.41 °, γ = 63.38 °
Li ×1 at 0.8006 0.2107 0.0724; neighbours 4 O at 1.91–2.04 Å
Li ×1 at 0.0020 0.5176 0.4940; neighbours 6 O at 1.99–2.30 Å
Li ×1 at 0.1992 0.7907 0.9292; neighbours 4 O at 1.88–2.04 Å
Fe ×1 at 0.9204 0.5107 0.7515; neighbours 5 O at 2.01–2.20 Å
Fe ×1 at 0.0777 0.4901 0.2496; neighbours 5 O at 2.00–2.19 Å
P ×1 at 0.6001 0.1253 0.6279; neighbours 4 O at 1.49–1.64 Å
P ×1 at 0.5449 0.1514 0.8530; neighbours 4 O at 1.49–1.65 Å
P ×1 at 0.4540 0.8511 0.1473; neighbours 4 O at 1.50–1.64 Å
P ×1 at 0.3924 0.8715 0.3741; neighbours 4 O at 1.50–1.66 Å
H ×1 at 0.5233 0.4732 0.5042; neighbours 1 O at 1.07 Å
O ×1 at 0.7830 0.7860 0.6230; neighbours 1 P at 1.50 Å, 1 Fe at 2.01 Å, 1 Li at 2.05 Å
O ×1 at 0.5355 0.8509 0.8412; neighbours 1 P at 1.52 Å, 1 Li at 2.01 Å, 1 Fe at 2.15 Å
O ×1 at 0.7684 0.1456 0.9274; neighbours 1 P at 1.49 Å, 2 Li at 1.91–2.04 Å
O ×1 at 0.6935 0.2183 0.7369; neighbours 2 P at 1.64 Å, 1 Fe at 2.20 Å
O ×1 at 0.7107 0.2876 0.5392; neighbours 1 H at 1.07 Å, 1 P at 1.53 Å, 1 Li at 2.19 Å
O ×1 at 0.7750 0.5836 0.1347; neighbours 1 P at 1.53 Å, 1 Li at 1.99 Å, 1 Fe at 2.05 Å
O ×1 at 0.2578 0.2425 0.6379; neighbours 1 P at 1.49 Å, 1 Fe at 2.08 Å, 1 Li at 2.30 Å
O ×1 at 0.7366 0.7582 0.3627; neighbours 1 P at 1.50 Å, 1 Fe at 2.09 Å, 1 Li at 2.15 Å
O ×1 at 0.2246 0.4192 0.8651; neighbours 1 P at 1.53 Å, 1 Li at 1.99 Å, 1 Fe at 2.04 Å
O ×1 at 0.2856 0.7084 0.4602; neighbours 1 P at 1.50 Å, 1 Li at 1.99 Å
O ×1 at 0.3033 0.7835 0.2619; neighbours 2 P at 1.64–1.66 Å, 1 Fe at 2.19 Å
O ×1 at 0.2328 0.8590 0.0713; neighbours 1 P at 1.50 Å, 2 Li at 1.88–2.04 Å
O ×1 at 0.4640 0.1516 0.1587; neighbours 1 P at 1.52 Å, 1 Li at 2.00 Å, 1 Fe at 2.15 Å
O ×1 at 0.2146 0.2135 0.3768; neighbours 1 P at 1.51 Å, 1 Fe at 2.00 Å, 1 Li at 2.02 Å
Volume 268.6 Å³ per formula unit, formation energy -2.321 eV/atom

---

Li3Fe2HP4O14
Space group P-1 (No. 2), 48 atoms in the conventional cell
Cell: a = 5.141 Å, b = 8.320 Å, c = 13.073 Å, α = 102.89 °, β = 99.36 °, γ = 90.75 °
Li ×1 at 0.5000 0.0000 0.5000; neighbours 6 O at 2.05–2.24 Å
Li ×1 at 0.0000 0.5000 0.5000; neighbours 6 O at 2.03–2.20 Å
Li ×2 at 0.3318 0.5409 0.0720; neighbours 4 O at 1.89–2.04 Å
Li ×2 at 0.8305 0.0425 0.0709; neighbours 4 O at 1.90–2.04 Å
Fe ×2 at 0.5827 0.0897 0.7523; neighbours 5 O at 2.01–2.17 Å
Fe ×2 at 0.0778 0.5936 0.7492; neighbours 5 O at 2.00–2.21 Å
P ×2 at 0.5489 0.6812 0.6247; neighbours 4 O at 1.50–1.66 Å
P ×2 at 0.0543 0.1787 0.6294; neighbours 4 O at 1.49–1.64 Å
P ×2 at 0.6235 0.7734 0.8521; neighbours 4 O at 1.50–1.64 Å
P ×2 at 0.1240 0.2743 0.8539; neighbours 4 O at 1.49–1.65 Å
H ×2 at 0.2226 0.7499 0.4945; neighbours 1 O at 1.07 Å
O ×2 at 0.8060 0.5960 0.6217; neighbours 1 P at 1.51 Å, 1 Fe at 2.00 Å, 1 Li at 2.03 Å
O ×2 at 0.3139 0.1000 0.6245; neighbours 1 P at 1.50 Å, 1 Fe at 2.01 Å, 1 Li at 2.05 Å
O ×2 at 0.7631 0.6125 0.8407; neighbours 1 P at 1.52 Å, 1 Li at 2.00 Å, 1 Fe at 2.15 Å
O ×2 at 0.2627 0.1132 0.8413; neighbours 1 P at 1.52 Å, 1 Li at 2.01 Å, 1 Fe at 2.15 Å
O ×2 at 0.7756 0.9186 0.9279; neighbours 1 P at 1.50 Å, 2 Li at 1.90–2.04 Å
O ×2 at 0.2770 0.4192 0.9289; neighbours 1 P at 1.49 Å, 2 Li at 1.89–2.04 Å
O ×2 at 0.6084 0.8252 0.7374; neighbours 2 P at 1.64–1.66 Å, 1 Fe at 2.17 Å
O ×2 at 0.1062 0.3260 0.7382; neighbours 2 P at 1.64 Å, 1 Fe at 2.21 Å
O ×2 at 0.4796 0.7753 0.5396; neighbours 1 P at 1.50 Å, 1 Li at 2.05 Å
O ×2 at 0.9818 0.2702 0.5403; neighbours 1 H at 1.07 Å, 1 P at 1.53 Å, 1 Li at 2.10 Å
O ×2 at 0.1640 0.7463 0.1340; neighbours 1 P at 1.53 Å, 1 Li at 1.99 Å, 1 Fe at 2.05 Å
O ×2 at 0.6646 0.2469 0.1355; neighbours 1 P at 1.53 Å, 1 Li at 1.99 Å, 1 Fe at 2.05 Å
O ×2 at 0.3246 0.5725 0.6364; neighbours 1 P at 1.50 Å, 1 Fe at 2.08 Å, 1 Li at 2.20 Å
O ×2 at 0.8302 0.0694 0.6385; neighbours 1 P at 1.49 Å, 1 Fe at 2.09 Å, 1 Li at 2.24 Å
Volume 268.6 Å³ per formula unit, formation energy -2.321 eV/atom

---

Li4FeH8P6O22
Space group P-1 (No. 2), 41 atoms in the conventional cell
Cell: a = 6.875 Å, b = 7.209 Å, c = 8.924 Å, α = 91.91 °, β = 105.47 °, γ = 90.11 °
Li ×2 at 0.8799 0.3738 0.5353; neighbours 4 O at 1.95–2.06 Å
Li ×2 at 0.7740 0.4965 0.2279; neighbours 4 O at 1.91–2.01 Å
Fe ×1 at 0.0000 0.0000 0.0000; neighbours 6 O at 2.09–2.16 Å
P ×2 at 0.7823 0.0556 0.2809; neighbours 4 O at 1.48–1.61 Å
P ×2 at 0.5384 0.1991 0.8452; neighbours 4 O at 1.48–1.60 Å
P ×2 at 0.3199 0.2320 0.5296; neighbours 4 O at 1.46–1.61 Å
H ×2 at 0.2673 0.2200 0.1994; neighbours 1 O at 0.99 Å
H ×2 at 0.2728 0.2746 0.0305; neighbours 1 O at 0.98 Å
H ×2 at 0.9165 0.3367 0.8270; neighbours 1 O at 0.97 Å
H ×2 at 0.1063 0.4513 0.1852; neighbours 1 O at 0.98 Å
O ×2 at 0.4388 0.9955 0.8282; neighbours 2 P at 1.60 Å
O ×2 at 0.2205 0.0411 0.5610; neighbours 2 P at 1.60 Å
O ×2 at 0.7971 0.2577 0.3175; neighbours 1 P at 1.48 Å, 2 Li at 1.91–2.03 Å
O ×2 at 0.0643 0.0338 0.7870; neighbours 1 P at 1.49 Å, 1 Fe at 2.09 Å
O ×2 at 0.7546 0.1870 0.9297; neighbours 1 P at 1.48 Å, 1 Fe at 2.14 Å
O ×2 at 0.1817 0.2426 0.0937; neighbours 2 H at 0.98 Å, 1 Fe at 2.16 Å
O ×2 at 0.5256 0.2402 0.6673; neighbours 2 P at 1.60 Å
O ×2 at 0.3760 0.2187 0.3828; neighbours 1 P at 1.46 Å
O ×2 at 0.4084 0.3344 0.9007; neighbours 1 P at 1.48 Å, 1 Li at 1.93 Å
O ×2 at 0.0539 0.5594 0.2300; neighbours 2 H at 0.97 Å, 2 Li at 1.97–2.06 Å
O ×2 at 0.1851 0.3852 0.5582; neighbours 1 P at 1.50 Å, 3 Li at 1.95–2.05 Å
Volume 426.0 Å³ per formula unit, formation energy -2.079 eV/atom